Crystal structure (computed, ±0.05 eV per atom)

Cr22WC6
Space group Fm-3m (No. 225), 116 atoms in the conventional cell
Cell: a = 10.647 Å
Cr ×8 at 0.2500 0.2500 0.2500
Cr ×32 at 0.8822 0.3822 0.6178
Cr ×48 at 0.1725 0.1725 0.5000
W ×4 at 0.5000 0.5000 0.5000
C ×24 at 0.0000 0.5000 0.7234
Volume 301.7 Å³ per formula unit, formation energy -0.68 eV per formula unit
Same arrangement of atoms: Ni22InB6, Cr22MoC6, Co22B6Sb